Mg14CrC polymorphs (computed, from a machine-learned potential, ±2 kcal/mol)

A) Pm, 333.8 Å³ per formula unit, relative energy 13.0 kcal/mol; a = 6.288 Å, b = 8.660 Å, c = 6.299 Å, β = 103.3 °
   Mg: 8 to 11 Mg at 2.81–3.51 Å, 0 to 1 C at 2.38–2.50 Å, 0 to 2 Cr at 2.89–3.38 Å
   Cr: 12 Mg at 2.89–3.38 Å
   C: 8 Mg at 2.38–2.50 Å

B) Cm, 348.6 Å³ per formula unit, relative energy 0.0 kcal/mol; a = 10.842 Å, b = 6.227 Å, c = 11.650 Å, β = 117.6 °
   Mg: 0 to 2 Cr at 3.02–3.18 Å, 10 to 12 Mg at 3.02–3.29 Å, 0 to 1 C at 2.17–2.20 Å
   Cr: 12 Mg at 3.02–3.18 Å
   C: 6 Mg at 2.17–2.20 Å

Mg14CrFe polymorphs (±7 meV/atom)

a) P-6m2, 337.4 Å³ per formula unit, energy above the lowest 2 meV/atom
   Mg: 10 to 12 Mg at 3.02–3.23 Å, 0 to 2 Fe at 3.00–3.13 Å, 0 to 2 Cr at 3.08–3.13 Å
   Cr: 12 Mg at 3.08–3.13 Å
   Fe: 12 Mg at 3.00–3.13 Å
b) Amm2, 337.8 Å³ per formula unit, energy above the lowest 0 meV/atom
   Mg: 8 to 12 Mg at 3.00–3.23 Å, 0 to 2 Fe at 2.94–3.17 Å, 0 to 2 Cr at 2.95–3.17 Å
   Cr: 10 Mg at 2.95–3.17 Å, 2 Fe at 3.12 Å
   Fe: 10 Mg at 2.94–3.17 Å, 2 Cr at 3.12 Å

Mg14CrFeO16 polymorphs

a) Pmmm, 298.2 Å³ per formula unit, relative energy 1 meV/atom; a = 4.200 Å, b = 8.352 Å, c = 8.503 Å
   Mg: 6 O at 2.02–2.16 Å
   Cr: 6 O at 2.07–2.23 Å
   Fe: 6 O at 2.09–2.19 Å
   O: 4 to 6 Mg at 2.02–2.16 Å, 0 to 2 Fe at 2.09–2.19 Å, 0 to 2 Cr at 2.07–2.23 Å
b) Pmmm, 298.1 Å³ per formula unit, relative energy 0 meV/atom; a = 4.188 Å, b = 8.381 Å, c = 8.491 Å
   Mg: 6 O at 2.02–2.15 Å
   Cr: 6 O at 2.05–2.23 Å
   Fe: 6 O at 2.09–2.16 Å
   O: 4 to 6 Mg at 2.02–2.15 Å, 0 to 2 Fe at 2.09–2.16 Å, 0 to 2 Cr at 2.05–2.23 Å

Mg14CrHfO16 polymorphs

A) P4/mmm, 308.0 Å³ per formula unit, relative energy 2 meV/atom; a = 8.526 Å, c = 4.237 Å
   Hf: 6 O at 2.12–2.17 Å
   Mg: 6 O at 2.01–2.20 Å
   Cr: 6 O at 2.12–2.26 Å
   O: 4 to 6 Mg at 2.01–2.20 Å, 0 to 2 Cr at 2.12–2.26 Å, 0 to 2 Hf at 2.12–2.17 Å
B) Pmmm, 309.5 Å³ per formula unit, relative energy 0 meV/atom; a = 4.239 Å, b = 8.537 Å, c = 8.553 Å
   Hf: 6 O at 2.06–2.21 Å
   Mg: 6 O at 1.98–2.23 Å
   Cr: 6 O at 2.12–2.29 Å
   O: 4 to 6 Mg at 1.98–2.23 Å, 0 to 2 Cr at 2.12–2.29 Å, 0 to 2 Hf at 2.06–2.21 Å